Relaxed crystal structure (computed, from a machine-learned potential, ±0.7 kcal/mol per atom)

### NaBaPO4
Space group P2_1/c (No. 14), 28 atoms in the conventional cell
Cell: a = 5.390 Å, b = 7.835 Å, c = 11.108 Å, β = 117.53 °
Ba ×4 at 0.4366 0.4787 0.6886; neighbours 9 O at 2.68–2.96 Å
Na ×4 at 0.1847 0.1154 0.4470; neighbours 6 O at 2.30–2.83 Å
P ×4 at 0.8318 0.2529 0.0719; neighbours 4 O at 1.54–1.55 Å
O ×4 at 0.6334 0.3403 0.1170; neighbours 1 P at 1.54 Å, 2 Na at 2.30–2.60 Å, 2 Ba at 2.75–2.96 Å
O ×4 at 0.1310 0.1785 0.6527; neighbours 1 P at 1.54 Å, 2 Na at 2.48–2.77 Å, 2 Ba at 2.68–2.79 Å
O ×4 at 0.8296 0.0583 0.0898; neighbours 1 P at 1.54 Å, 3 Ba at 2.81–2.94 Å
O ×4 at 0.2661 0.7963 0.5797; neighbours 1 P at 1.55 Å, 2 Na at 2.41–2.83 Å, 2 Ba at 2.72 Å
Volume 104.0 Å³ per formula unit, formation energy -476 kcal/mol